Relaxed crystal structures (calculated, ±1.2 kcal/mol per atom)

Tl2InPb
Space group Imm2 (No. 44), 8 atoms in the conventional cell
Cell: a = 4.955 Å, b = 4.986 Å, c = 8.990 Å
Tl ×2 at 0.5000 0.0000 0.0000
Tl ×2 at 0.0000 0.0000 0.2502
In ×2 at 0.0000 0.5000 0.9997
Pb ×2 at 0.5000 0.5000 0.2496
Volume 111.0 Å³ per formula unit, formation energy 1 kcal/mol

---

TlIn2Pb
Space group Cm (No. 8), 8 atoms in the conventional cell
Cell: a = 11.260 Å, b = 3.423 Å, c = 5.788 Å, β = 102.58 °
Tl ×2 at 0.1288 0.0000 0.0073
In ×2 at 0.3788 0.5000 0.2513
In ×2 at 0.1224 0.5000 0.4973
Pb ×2 at 0.3728 0.0000 0.7441
Volume 108.9 Å³ per formula unit, formation energy 1 kcal/mol

---

Zr5InPb3
Space group P6_3/mcm (No. 193), 18 atoms in the conventional cell
Cell: a = 8.796 Å, c = 5.958 Å
Zr ×4 at 0.3333 0.6667 0.5000
Zr ×6 at 0.7205 0.0000 0.2500
In ×2 at 0.0000 0.0000 0.5000
Pb ×6 at 0.3825 0.0000 0.2500
Volume 199.6 Å³ per formula unit, formation energy -97 kcal/mol


Relaxed crystal structure (±5 kJ/mol per atom)

PdIn3
Space group Pm-3m (No. 221), 4 atoms in the conventional cell
Cell: a = 4.331 Å
In ×3 at 0.5000 0.0000 0.0000; neighbours 4 Pd at 3.06 Å, 8 In at 3.06 Å
Pd ×1 at 0.5000 0.5000 0.5000; neighbours 12 In at 3.06 Å
Volume 81.2 Å³ per formula unit, formation energy -58 kJ/mol